# Crystal structures of TlCeW2O8 (computed, ±8 kJ/mol)

1) C2/c, 167.1 Å³ per formula unit, energy above the lowest 0.0 kJ/mol; a = 10.808 Å, b = 10.703 Å, c = 7.592 Å, β = 130.5 °
   Ce: 8 O at 2.38–2.70 Å
   Tl: 8 O at 2.82–3.01 Å
   W: 6 O at 1.78–2.30 Å
   O: 1 to 2 W at 1.78–2.30 Å, 0 to 2 Tl at 2.82–3.01 Å, 0 to 2 Ce at 2.38–2.70 Å

2) C2/m, 172.5 Å³ per formula unit, energy above the lowest 90.0 kJ/mol; a = 11.292 Å, b = 10.860 Å, c = 7.638 Å, β = 132.6 °
   Ce: 6 O at 2.38–2.41 Å
   Tl: 6 O at 2.83–2.87 Å
   W: 6 O at 1.77–2.14 Å
   O: 1 to 2 W at 1.77–2.14 Å, 0 to 1 Ce at 2.38–2.41 Å, 0 to 1 Tl at 2.83–2.87 Å


# Crystal structures of CeTl (±7 meV/atom)

1) P4/mmm, 57.4 Å³ per formula unit, energy above the lowest 0 meV/atom; a = 3.584 Å, c = 4.471 Å
   Ce (0.000, 0.000, 0.000): 8 Tl at 3.38 Å, 10 Ce at 3.58–5.07 Å
   Tl (0.500, 0.500, 0.500): 8 Ce at 3.38 Å, 4 Tl at 3.58 Å

2) Pm-3m, 58.5 Å³ per formula unit, energy above the lowest 22 meV/atom; a = 3.881 Å
   Ce (0.500, 0.500, 0.500): 8 Tl at 3.36 Å, 6 Ce at 3.88 Å
   Tl (0.000, 0.000, 0.000): 8 Ce at 3.36 Å


# Mixtures of solids and their lowest-energy products at 0 K

3 TlCl + Dy ⟶ 3 Tl + DyCl3
Formation energies (kcal/mol): TlCl −48.4; Dy 0.0; Tl 0.0; DyCl3 −242.0.
ΔE = 3×(0.0) + 1×(−242.0) − 3×(−48.4) − 1×(0.0) ≈ −97 ± 3 kcal/mol

Bi2O3 + 2 In ⟶ 2 Bi + In2O3
Formation energies (kcal/mol): Bi2O3 −137; In 0; Bi 0; In2O3 −222.
ΔE = 2×(0) + 1×(−222) − 1×(−137) − 2×(0) = −85 ± 3 kcal/mol


TlCl3 + HoCl3: no products of lower energy found

CeF4 + IrF4: no products of lower energy found

2 LiBr + Ba → 2 Li + BaBr2
Formation energies (kJ/mol): LiBr -344.7; Ba 0.0; Li 0.0; BaBr2 -747.5.
ΔE = 2×(0.0) + 1×(-747.5) − 2×(-344.7) − 1×(0.0) ≈ -58 ± 10 kJ/mol

10 TbF3 + 3 Rb → Tb + 3 RbTb3F10
Formation energies (kJ/mol): TbF3 -1698.3; Rb 0.0; Tb 0.0; RbTb3F10 -5701.6.
ΔE = 1×(0.0) + 3×(-5701.6) − 10×(-1698.3) − 3×(0.0) ≈ -122 ± 80 kJ/mol

Bi2S3 + 3 Pb → 2 Bi + 3 PbS
Formation energies (kJ/mol): Bi2S3 -143.8; Pb 0.0; Bi 0.0; PbS -95.5.
ΔE = 2×(0.0) + 3×(-95.5) − 1×(-143.8) − 3×(0.0) ≈ -143 ± 30 kJ/mol

In2O3 + WO3: no products of lower energy found

4 PuSe2 + Ru → 2 Pu2Se3 + RuSe2
Formation energies (kJ/mol): PuSe2 -488.4; Ru 0.0; Pu2Se3 -951.2; RuSe2 -162.5.
ΔE = 2×(-951.2) + 1×(-162.5) − 4×(-488.4) − 1×(0.0) ≈ -111 ± 50 kJ/mol

SrO + SnO2 → SrSnO3
Formation energies (kJ/mol): SrO -593.2; SnO2 -578.4; SrSnO3 -1257.9.
ΔE = 1×(-1257.9) − 1×(-593.2) − 1×(-578.4) ≈ -86 ± 8 kJ/mol

NaBr + EuBr2: no products of lower energy found

FeF3 + BF3: no products of lower energy found


TlCl + GeCl4: no products of lower energy found
BiBr3 + Ac = Bi + AcBr3   -6.84 ± 0.1 eV
WCl4 + PdCl2: no products of lower energy found
IrS2 + 2 Cd = Ir + 2 CdS   -1.83 ± 0.17 eV
4 K2S + 4 PdS2 = 2 K2S3 + K2Pd3S4 + K2PdS2   -3.23 ± 0.5 eV
Zn3N2 + 2 Ac = 3 Zn + 2 AcN   -4.43 ± 0.6 eV
SrSe + Pt: no products of lower energy found
3 CuBr2 + 2 Tb = 3 Cu + 2 TbBr3   -12.34 ± 0.2 eV
TmN + GaN: no products of lower energy found
2 CaO + As2O5 = Ca2As2O7   -3.83 ± 0.18 eV


TlCl + ScCl3: no products of lower energy found

FeF3 + CoF3: no products of lower energy found